Crystal structures (computed, ±0.05 eV per atom)

Cu11V6O26
Space group P-1 (No. 2), 43 atoms in the conventional cell
Cell: a = 8.018 Å, b = 8.117 Å, c = 8.226 Å, α = 106.35 °, β = 107.19 °, γ = 91.15 °
V ×2 at 0.7336 0.4110 0.0643; neighbours 4 O at 1.66–1.79 Å
V ×2 at 0.9234 0.8108 0.5619; neighbours 4 O at 1.67–1.78 Å
V ×2 at 0.4324 0.0980 0.2460; neighbours 4 O at 1.64–1.83 Å
Cu ×2 at 0.8695 0.2125 0.7455; neighbours 5 O at 1.93–2.18 Å
Cu ×2 at 0.1355 0.3756 0.1429; neighbours 5 O at 1.91–2.22 Å
Cu ×2 at 0.7198 0.4216 0.4926; neighbours 5 O at 1.89–2.32 Å
Cu ×2 at 0.4977 0.2957 0.6628; neighbours 5 O at 1.94–2.25 Å
Cu ×2 at 0.2764 0.1592 0.8551; neighbours 5 O at 1.92–2.31 Å
Cu ×1 at 0.0000 0.0000 0.0000; neighbours 6 O at 1.99–2.38 Å
O ×2 at 0.6080 0.0460 0.1810; neighbours 1 V at 1.67 Å, 1 Cu at 1.92 Å
O ×2 at 0.2818 0.5717 0.7353; neighbours 1 V at 1.66 Å, 1 Cu at 1.89 Å
O ×2 at 0.4682 0.6674 0.0859; neighbours 1 V at 1.70 Å, 2 Cu at 1.94–2.31 Å
O ×2 at 0.2653 0.5968 0.2772; neighbours 4 Cu at 1.91–1.94 Å
O ×2 at 0.7599 0.8769 0.9275; neighbours 1 V at 1.83 Å, 3 Cu at 1.99–2.22 Å
O ×2 at 0.8860 0.2692 0.0070; neighbours 1 V at 1.77 Å, 3 Cu at 2.02–2.38 Å
O ×2 at 0.8212 0.6205 0.0753; neighbours 1 V at 1.79 Å, 2 Cu at 1.93–1.97 Å
O ×2 at 0.6220 0.0511 0.6738; neighbours 1 V at 1.64 Å, 2 Cu at 2.18–2.25 Å
O ×2 at 0.9776 0.9989 0.7512; neighbours 1 V at 1.78 Å, 2 Cu at 1.96–2.00 Å
O ×2 at 0.5136 0.7045 0.5771; neighbours 1 V at 1.78 Å, 2 Cu at 1.95 Å
O ×2 at 0.0925 0.7898 0.4803; neighbours 1 V at 1.67 Å, 2 Cu at 1.96–2.32 Å
O ×2 at 0.8904 0.6335 0.6297; neighbours 1 V at 1.73 Å, 2 Cu at 1.96–2.00 Å
O ×2 at 0.7410 0.8170 0.3897; neighbours 1 V at 1.72 Å, 2 Cu at 1.98–2.04 Å
Volume 487.6 Å³ per formula unit, formation energy -67.82 eV per formula unit

ErB2
Space group P6/mmm (No. 191), 3 atoms in the conventional cell
Cell: a = 3.258 Å, c = 3.769 Å
Er ×1 at 0.0000 0.0000 0.0000; neighbours 12 B at 2.66 Å, 8 Er at 3.26–3.77 Å
B ×2 at 0.3333 0.6667 0.5000; neighbours 3 B at 1.88 Å, 6 Er at 2.66 Å
Volume 34.6 Å³ per formula unit, formation energy -2.16 eV per formula unit

Pt2Ga
Space group Pmma (No. 51), 24 atoms in the conventional cell
Cell: a = 16.374 Å, b = 3.909 Å, c = 5.474 Å
Ga ×2 at 0.5000 0.5000 0.5000; neighbours 8 Pt at 2.52–2.74 Å, 4 Ga at 3.02 Å
Ga ×2 at 0.7500 0.0000 0.2974; neighbours 12 Pt at 2.61–2.95 Å
Ga ×4 at 0.5925 0.0000 0.8170; neighbours 10 Pt at 2.59–2.86 Å, 2 Ga at 3.02 Å
Pt ×2 at 0.5000 0.5000 0.0000; neighbours 6 Ga at 2.67–2.74 Å, 6 Pt at 2.77–2.79 Å
Pt ×2 at 0.7500 0.0000 0.7747; neighbours 4 Ga at 2.59–2.86 Å, 8 Pt at 2.75–2.84 Å
Pt ×4 at 0.5699 0.0000 0.2990; neighbours 6 Ga at 2.52–2.95 Å, 7 Pt at 2.79–3.18 Å
Pt ×4 at 0.6573 0.5000 0.5540; neighbours 5 Ga at 2.59–2.85 Å, 7 Pt at 2.71–3.03 Å
Pt ×4 at 0.6679 0.5000 0.0600; neighbours 4 Ga at 2.67–2.70 Å, 8 Pt at 2.69–2.85 Å
Volume 43.8 Å³ per formula unit, formation energy -1.72 eV per formula unit

Na3GdV2O8
Space group P-3m1 (No. 164), 14 atoms in the conventional cell
Cell: a = 5.870 Å, c = 6.921 Å
Na ×2 at 0.3333 0.6667 0.1584; neighbours 10 O at 2.16–2.95 Å
Na ×1 at 0.0000 0.0000 0.5000; neighbours 6 O at 2.74 Å
Gd ×1 at 0.0000 0.0000 0.0000; neighbours 6 O at 2.25 Å
V ×2 at 0.3333 0.6667 0.7081; neighbours 4 O at 1.64–1.74 Å
O ×2 at 0.3333 0.6667 0.4709; neighbours 1 V at 1.64 Å, 1 Na at 2.16 Å
O ×6 at 0.1747 0.8253 0.8009; neighbours 1 V at 1.74 Å, 1 Gd at 2.25 Å, 4 Na at 2.74–2.95 Å
Volume 206.6 Å³ per formula unit, formation energy -36.35 eV per formula unit

CaMnO2
Space group P2_1/m (No. 11), 16 atoms in the conventional cell
Cell: a = 7.933 Å, b = 3.276 Å, c = 7.970 Å, β = 109.70 °
Ca ×2 at 0.9349 0.7500 0.8136; neighbours 6 O at 2.32–2.36 Å
Ca ×2 at 0.1981 0.7500 0.5693; neighbours 6 O at 2.29–2.42 Å
Mn ×2 at 0.6803 0.7500 0.0570; neighbours 6 O at 2.15–2.30 Å
Mn ×2 at 0.5628 0.2500 0.6894; neighbours 6 O at 2.22–2.30 Å
O ×2 at 0.2003 0.7500 0.0630; neighbours 3 Mn at 2.22–2.26 Å, 3 Ca at 2.35 Å
O ×2 at 0.5536 0.2500 0.1793; neighbours 5 Mn at 2.15–2.30 Å, 1 Ca at 2.29 Å
O ×2 at 0.9322 0.7500 0.3068; neighbours 1 Mn at 2.30 Å, 5 Ca at 2.32–2.42 Å
O ×2 at 0.6738 0.7500 0.5621; neighbours 3 Mn at 2.24–2.26 Å, 3 Ca at 2.35 Å
Volume 48.7 Å³ per formula unit, formation energy -10.60 eV per formula unit

PtTeSe
Space group P3m1 (No. 156), 3 atoms in the conventional cell
Cell: a = 3.874 Å, c = 5.063 Å
Te ×1 at 0.3333 0.6667 0.2662; neighbours 3 Pt at 2.64 Å
Pt ×1 at 0.6667 0.3333 0.9907; neighbours 3 Se at 2.56 Å, 3 Te at 2.64 Å
Se ×1 at 0.0000 0.0000 0.7430; neighbours 3 Pt at 2.56 Å
Volume 65.8 Å³ per formula unit, formation energy -1.14 eV per formula unit

AlBr3
Space group P2_1/c (No. 14), 16 atoms in the conventional cell
Cell: a = 7.425 Å, b = 6.910 Å, c = 10.060 Å, β = 96.57 °
Al ×4 at 0.7998 0.9052 0.9499; neighbours 4 Br at 2.23–2.42 Å
Br ×4 at 0.5914 0.0866 0.8305; neighbours 1 Al at 2.23 Å
Br ×4 at 0.7491 0.5952 0.9932; neighbours 1 Al at 2.23 Å
Br ×4 at 0.0799 0.9296 0.8490; neighbours 2 Al at 2.40–2.42 Å
Volume 128.2 Å³ per formula unit, formation energy -5.15 eV per formula unit

HfCuSn
Space group P6_3mc (No. 186), 6 atoms in the conventional cell
Cell: a = 4.423 Å, c = 6.379 Å
Hf ×2 at 0.0000 0.0000 0.9982; neighbours 6 Cu at 2.85–3.19 Å, 6 Sn at 2.98–3.04 Å, 2 Hf at 3.19 Å
Cu ×2 at 0.3333 0.6667 0.6974; neighbours 4 Sn at 2.58–2.82 Å, 6 Hf at 2.85–3.19 Å
Sn ×2 at 0.3333 0.6667 0.2561; neighbours 4 Cu at 2.58–2.82 Å, 6 Hf at 2.98–3.04 Å
Volume 54.0 Å³ per formula unit, formation energy -1.19 eV per formula unit

* * *

Crystal structures (±1.2 kcal/mol per atom)

### InH10C2SeCl3O2
Space group Pbca (No. 61), 152 atoms in the conventional cell
Cell: a = 10.527 Å, b = 17.012 Å, c = 10.714 Å
In ×8 at 0.2424 0.8229 0.9769; neighbours 2 O at 2.25–2.27 Å, 3 Cl at 2.45 Å, 1 Se at 2.70 Å
H ×8 at 0.0531 0.7221 0.8690; neighbours 1 O at 0.98 Å
H ×8 at 0.1185 0.7679 0.7583; neighbours 1 O at 0.97 Å
H ×8 at 0.1688 0.0369 0.9632; neighbours 1 C at 1.09 Å
H ×8 at 0.2954 0.0802 0.8756; neighbours 1 C at 1.09 Å
H ×8 at 0.3306 0.0155 0.0034; neighbours 1 C at 1.09 Å
H ×8 at 0.4523 0.8949 0.6999; neighbours 1 C at 1.09 Å
H ×8 at 0.4684 0.9957 0.7462; neighbours 1 C at 1.09 Å
H ×8 at 0.4911 0.9184 0.8587; neighbours 1 C at 1.09 Å
H ×8 at 0.3560 0.7502 0.7648; neighbours 1 O at 0.97 Å
H ×8 at 0.4254 0.7125 0.8792; neighbours 1 O at 0.98 Å
C ×8 at 0.4405 0.9370 0.7754; neighbours 3 H at 1.09 Å, 1 Se at 1.94 Å
C ×8 at 0.2648 0.0289 0.9282; neighbours 3 H at 1.09 Å, 1 Se at 1.94 Å
Se ×8 at 0.2597 0.9419 0.8110; neighbours 2 C at 1.94 Å, 1 In at 2.70 Å
Cl ×8 at 0.4175 0.8729 0.1054; neighbours 1 In at 2.45 Å
Cl ×8 at 0.2328 0.6990 0.0944; neighbours 1 In at 2.46 Å
Cl ×8 at 0.0636 0.8833 0.0867; neighbours 1 In at 2.45 Å
O ×8 at 0.0985 0.7701 0.8469; neighbours 2 H at 0.97 Å, 1 In at 2.25 Å
O ×8 at 0.3816 0.7597 0.8505; neighbours 2 H at 0.97 Å, 1 In at 2.27 Å
Volume 239.8 Å³ per formula unit, formation energy -317 kcal/mol

---

### LiPdAg2
Space group Fm-3m (No. 225), 16 atoms in the conventional cell
Cell: a = 6.286 Å
Li ×4 at 0.5000 0.5000 0.5000; neighbours 8 Ag at 2.72 Å, 6 Pd at 3.14 Å
Ag ×8 at 0.7500 0.2500 0.7500; neighbours 4 Pd at 2.72 Å, 4 Li at 2.72 Å, 6 Ag at 3.14 Å
Pd ×4 at 0.5000 0.5000 0.0000; neighbours 8 Ag at 2.72 Å, 6 Li at 3.14 Å
Volume 62.1 Å³ per formula unit, formation energy -15 kcal/mol

---

### TbGe2
Space group Cmmm (No. 65), 24 atoms in the conventional cell
Cell: a = 4.082 Å, b = 30.987 Å, c = 3.940 Å
Tb ×4 at 0.5000 0.1876 0.5000; neighbours 12 Ge at 3.10–3.51 Å, 8 Tb at 3.94–4.37 Å
Tb ×4 at 0.5000 0.0713 0.0000; neighbours 10 Ge at 2.93–3.11 Å, 7 Tb at 3.94–4.42 Å
Ge ×4 at 0.5000 0.4046 0.5000; neighbours 2 Ge at 2.54 Å, 6 Tb at 2.93–3.51 Å
Ge ×4 at 0.5000 0.2723 0.0000; neighbours 3 Ge at 2.47–2.50 Å, 6 Tb at 3.10–3.28 Å
Ge ×2 at 0.0000 0.0000 0.0000; neighbours 4 Ge at 2.84 Å, 4 Tb at 3.01 Å
Ge ×2 at 0.0000 0.5000 0.5000; neighbours 4 Ge at 2.84 Å, 4 Tb at 2.96 Å
Ge ×4 at 0.0000 0.1470 0.0000; neighbours 3 Ge at 2.50–2.54 Å, 6 Tb at 3.10 Å
Volume 62.3 Å³ per formula unit, formation energy -45 kcal/mol

---

### Ca3W3As4O16
Space group P2_1 (No. 4), 52 atoms in the conventional cell
Cell: a = 10.543 Å, b = 5.061 Å, c = 14.550 Å, β = 94.64 °
Ca ×2 at 0.2534 0.5118 0.5027; neighbours 7 O at 2.24–2.74 Å
Ca ×2 at 0.2579 0.4804 0.9837; neighbours 7 O at 2.18–2.82 Å
Ca ×2 at 0.2562 0.4907 0.2447; neighbours 6 O at 2.29–2.43 Å
As ×2 at 0.3626 0.0064 0.4193; neighbours 4 O at 1.65–1.72 Å
As ×2 at 0.9535 0.6504 0.3842; neighbours 2 O at 1.65–1.79 Å
As ×2 at 0.4626 0.8771 0.8766; neighbours 3 O at 1.67–1.87 Å
As ×2 at 0.1346 0.9726 0.0742; neighbours 4 O at 1.64–1.74 Å
W ×2 at 0.9199 0.5794 0.1629; neighbours 4 O at 1.79–2.06 Å
W ×2 at 0.5976 0.3812 0.3372; neighbours 4 O at 1.86–2.13 Å, 1 W at 2.44 Å
W ×2 at 0.7303 0.0524 0.2690; neighbours 4 O at 1.95–2.04 Å, 1 W at 2.44 Å
O ×2 at 0.6810 0.4915 0.4698; neighbours 1 As at 1.72 Å, 1 W at 2.13 Å, 2 Ca at 2.55–2.74 Å
O ×2 at 0.9575 0.1660 0.7499; neighbours 1 W at 1.79 Å, 1 Ca at 2.43 Å
O ×2 at 0.0842 0.7454 0.4454; neighbours 1 As at 1.65 Å, 1 Ca at 2.24 Å
O ×2 at 0.4868 0.6279 0.5757; neighbours 1 As at 1.70 Å, 1 W at 2.05 Å, 1 Ca at 2.67 Å
O ×2 at 0.4164 0.2629 0.0529; neighbours 1 As at 1.67 Å, 1 Ca at 2.18 Å
O ×2 at 0.1638 0.9608 0.9580; neighbours 1 As at 1.74 Å, 1 W at 2.00 Å, 2 Ca at 2.64–2.82 Å
O ×2 at 0.3648 0.5745 0.8518; neighbours 1 As at 1.87 Å, 1 W at 1.95 Å, 1 Ca at 2.35 Å
O ×2 at 0.7578 0.2587 0.8833; neighbours 1 As at 1.65 Å, 2 Ca at 2.30–2.41 Å
O ×2 at 0.9818 0.8650 0.0759; neighbours 1 As at 1.70 Å, 1 W at 2.06 Å, 1 Ca at 2.67 Å
O ×2 at 0.1334 0.4527 0.6290; neighbours 1 As at 1.79 Å, 1 W at 2.04 Å, 1 Ca at 2.33 Å
O ×2 at 0.6570 0.7057 0.2996; neighbours 2 W at 1.86–1.98 Å
O ×2 at 0.7415 0.7212 0.6288; neighbours 1 As at 1.66 Å, 2 Ca at 2.29–2.42 Å
O ×2 at 0.1520 0.2780 0.1113; neighbours 1 As at 1.64 Å, 2 Ca at 2.41–2.47 Å
O ×2 at 0.6433 0.2046 0.6244; neighbours 1 As at 1.65 Å, 2 Ca at 2.37–2.43 Å
O ×2 at 0.5328 0.8531 0.7634; neighbours 1 As at 1.86 Å, 1 W at 1.93 Å, 1 Ca at 2.34 Å
O ×2 at 0.8405 0.3296 0.2241; neighbours 2 W at 1.79–1.97 Å
Volume 386.9 Å³ per formula unit, formation energy -1152 kcal/mol

---

### YbPm3
Space group I4/mmm (No. 139), 8 atoms in the conventional cell
Cell: a = 5.084 Å, c = 10.163 Å
Yb ×2 at 0.0000 0.0000 0.0000; neighbours 12 Pm at 3.59 Å
Pm ×4 at 0.5000 0.0000 0.7500; neighbours 4 Yb at 3.59 Å, 8 Pm at 3.59 Å
Pm ×2 at 0.0000 0.0000 0.5000; neighbours 8 Pm at 3.59 Å, 4 Yb at 3.59 Å
Volume 131.3 Å³ per formula unit, formation energy 6 kcal/mol

---

### PdLa2O2F2
Space group I4/mmm (No. 139), 14 atoms in the conventional cell
Cell: a = 4.156 Å, c = 12.396 Å
La ×4 at 0.5000 0.5000 0.8730; neighbours 4 F at 2.58 Å, 4 O at 2.61 Å
Pd ×2 at 0.0000 0.0000 0.0000; neighbours 4 O at 2.08 Å
O ×4 at 0.0000 0.5000 0.0000; neighbours 2 Pd at 2.08 Å, 4 La at 2.61 Å
F ×4 at 0.5000 0.0000 0.7500; neighbours 4 La at 2.58 Å
Volume 107.0 Å³ per formula unit, formation energy -463 kcal/mol

---

### MgIn
Space group Pmma (No. 51), 4 atoms in the conventional cell
Cell: a = 5.243 Å, b = 3.252 Å, c = 5.311 Å
Mg ×2 at 0.2500 0.5000 0.8147; neighbours 8 In at 3.10–3.16 Å, 4 Mg at 3.25–3.28 Å
In ×2 at 0.2500 0.0000 0.3114; neighbours 8 Mg at 3.10–3.16 Å, 4 In at 3.25–3.30 Å
Volume 45.3 Å³ per formula unit, formation energy -4 kcal/mol

---

### ZrRu3
Space group Pm-3m (No. 221), 4 atoms in the conventional cell
Cell: a = 3.925 Å
Zr ×1 at 0.5000 0.5000 0.5000; neighbours 12 Ru at 2.78 Å, 6 Zr at 3.92 Å
Ru ×3 at 0.0000 0.0000 0.5000; neighbours 4 Zr at 2.78 Å, 8 Ru at 2.78 Å
Volume 60.5 Å³ per formula unit, formation energy -13 kcal/mol